Relaxed crystal structures (computed, from a machine-learned potential, ±0.05 eV/atom)

### Nb7Ru6B8
Space group P6/m (No. 175), 21 atoms in the conventional cell
Cell: a = 9.485 Å, c = 3.124 Å
Nb ×1; neighbours 12 B at 2.42 Å, 8 Nb at 3.12 Å
Nb ×6; neighbours 5 B at 2.36–2.65 Å, 6 Ru at 2.74–2.85 Å, 6 Nb at 3.12–3.69 Å
B ×2; neighbours 6 Ru at 2.23 Å, 3 Nb at 2.65 Å
B ×6; neighbours 2 B at 1.85 Å, 6 Nb at 2.36–2.42 Å, 1 Ru at 2.48 Å
Ru ×6; neighbours 3 B at 2.23–2.48 Å, 6 Nb at 2.74–2.85 Å, 5 Ru at 2.75–3.12 Å
Volume 243.4 Å³ per formula unit, formation energy -0.652 eV/atom

### LiMg14Cr
Space group P-6m2 (No. 187), 16 atoms in the conventional cell
Cell: a = 6.317 Å, c = 10.122 Å
Li ×1; neighbours 12 Mg at 3.13–3.16 Å
Mg ×3; neighbours 10 Mg at 3.11–3.18 Å, 2 Li at 3.16 Å
Mg ×3; neighbours 10 Mg at 3.10–3.16 Å, 2 Cr at 3.16 Å
Mg ×6; neighbours 1 Cr at 3.07 Å, 10 Mg at 3.10–3.22 Å, 1 Li at 3.13 Å
Mg ×2; neighbours 12 Mg at 3.11–3.16 Å
Cr ×1; neighbours 12 Mg at 3.07–3.16 Å
Volume 349.8 Å³ per formula unit, formation energy 0.056 eV/atom

### Li2MnO2F
Space group Cc (No. 9), 48 atoms in the conventional cell
Cell: a = 5.783 Å, b = 8.397 Å, c = 9.060 Å, β = 106.47 °
Li ×4; neighbours 4 O at 2.01–2.07 Å, 2 F at 2.23–2.35 Å
Li ×4; neighbours 4 O at 1.97–2.37 Å, 2 F at 2.08–2.17 Å
Li ×4; neighbours 2 F at 1.99–2.04 Å, 4 O at 2.01–2.13 Å
Li ×4; neighbours 4 O at 1.97–2.22 Å, 2 F at 2.02–2.09 Å
Mn ×4; neighbours 4 O at 1.89–1.96 Å, 2 F at 2.17–2.21 Å, 1 Mn at 2.81 Å
Mn ×4; neighbours 4 O at 1.89–2.06 Å, 2 F at 2.02–2.25 Å, 1 Mn at 2.81 Å
O ×4; neighbours 2 Mn at 1.89–2.06 Å, 4 Li at 1.97–2.14 Å
O ×4; neighbours 2 Mn at 1.92 Å, 4 Li at 2.01–2.25 Å
O ×4; neighbours 2 Mn at 1.91–1.93 Å, 4 Li at 1.97–2.37 Å
O ×4; neighbours 2 Mn at 1.89–1.96 Å, 4 Li at 2.06–2.22 Å
F ×4; neighbours 4 Li at 1.99–2.23 Å, 2 Mn at 2.17–2.25 Å
F ×4; neighbours 2 Mn at 2.02–2.21 Å, 4 Li at 2.04–2.35 Å
Volume 52.7 Å³ per formula unit, formation energy -2.429 eV/atom

### PbC3NS2O4F2
Space group P-1 (No. 2), 26 atoms in the conventional cell
Cell: a = 6.788 Å, b = 7.786 Å, c = 8.873 Å, α = 67.08 °, β = 74.41 °, γ = 76.85 °
Pb ×2; neighbours 2 C at 2.38–2.47 Å, 4 O at 2.69–2.88 Å
C ×2; neighbours 2 C at 1.22–1.35 Å
C ×2; neighbours 2 C at 1.24–1.35 Å
C ×2; neighbours 1 C at 1.24 Å, 2 Pb at 2.38–2.47 Å
S ×2; neighbours 2 O at 1.43 Å, 1 N at 1.56 Å, 1 F at 1.56 Å
S ×2; neighbours 2 O at 1.42–1.43 Å, 1 F at 1.56 Å, 1 N at 1.57 Å
N ×2; neighbours 2 S at 1.56 Å
O ×2; neighbours 1 S at 1.43 Å, 1 Pb at 2.76 Å
O ×2; neighbours 1 S at 1.43 Å, 1 Pb at 2.73 Å
O ×2; neighbours 1 S at 1.43 Å, 1 Pb at 2.69 Å
O ×2; neighbours 1 S at 1.42 Å, 1 Pb at 2.88 Å
F ×2; neighbours 1 S at 1.56 Å
F ×2; neighbours 1 S at 1.56 Å
Volume 206.0 Å³ per formula unit, formation energy -0.582 eV/atom

### RbV3O8
Space group P2_1/m (No. 11), 24 atoms in the conventional cell
Cell: a = 4.956 Å, b = 8.387 Å, c = 7.782 Å, β = 95.73 °
Rb ×2; neighbours 12 O at 2.82–3.65 Å
V ×4; neighbours 5 O at 1.60–2.00 Å
V ×2; neighbours 6 O at 1.60–2.26 Å
O ×4; neighbours 2 V at 1.73–1.97 Å, 2 Rb at 3.03–3.34 Å
O ×4; neighbours 1 V at 1.60 Å, 3 Rb at 2.94–3.65 Å
O ×2; neighbours 1 V at 1.60 Å, 1 Rb at 2.90 Å
O ×2; neighbours 3 V at 1.87–2.26 Å, 1 Rb at 2.82 Å
O ×4; neighbours 3 V at 1.83–2.00 Å
Volume 160.9 Å³ per formula unit, formation energy -2.411 eV/atom

### Rb2AuMoF6
Space group Fm-3m (No. 225), 40 atoms in the conventional cell
Cell: a = 8.900 Å
Rb ×8; neighbours 12 F at 3.15 Å
Mo ×4; neighbours 6 F at 2.04 Å
Au ×4
F ×24; neighbours 1 Mo at 2.04 Å, 4 Rb at 3.15 Å
Volume 176.2 Å³ per formula unit, formation energy -2.206 eV/atom

### Sr2YCr2GaO7
Space group Ima2 (No. 46), 52 atoms in the conventional cell
Cell: a = 22.283 Å, b = 5.584 Å, c = 5.467 Å
Sr ×8; neighbours 9 O at 2.45–3.22 Å
Y ×4; neighbours 8 O at 2.31–2.59 Å
Cr ×8; neighbours 5 O at 1.96–2.42 Å
Ga ×4; neighbours 4 O at 1.83–1.89 Å
O ×8; neighbours 2 Cr at 1.96 Å, 2 Y at 2.31–2.53 Å, 2 Sr at 2.63–2.79 Å
O ×4; neighbours 2 Ga at 1.88 Å, 2 Sr at 2.45 Å
O ×8; neighbours 1 Ga at 1.83 Å, 1 Cr at 2.42 Å, 4 Sr at 2.47–3.22 Å
O ×8; neighbours 2 Cr at 1.96 Å, 2 Y at 2.33–2.59 Å, 2 Sr at 2.64–2.92 Å
Volume 170.1 Å³ per formula unit, formation energy -2.781 eV/atom

### ScNiB4
Space group Pbam (No. 55), 24 atoms in the conventional cell
Cell: a = 5.773 Å, b = 11.191 Å, c = 3.243 Å
Sc ×4; neighbours 14 B at 2.47–2.64 Å, 4 Ni at 2.92–3.01 Å, 5 Sc at 3.24–3.68 Å
Ni ×4; neighbours 10 B at 2.15–2.24 Å, 1 Ni at 2.52 Å, 4 Sc at 2.92–3.01 Å
B ×4; neighbours 3 B at 1.73–1.80 Å, 2 Ni at 2.15 Å, 4 Sc at 2.57–2.62 Å
B ×4; neighbours 3 B at 1.70–1.79 Å, 2 Ni at 2.19 Å, 4 Sc at 2.59–2.60 Å
B ×4; neighbours 3 B at 1.70–1.73 Å, 4 Ni at 2.22–2.24 Å, 2 Sc at 2.47 Å
B ×4; neighbours 3 B at 1.71–1.80 Å, 2 Ni at 2.20 Å, 4 Sc at 2.53–2.64 Å
Volume 52.4 Å³ per formula unit, formation energy -0.584 eV/atom

---

Relaxed crystal structures (±0.03 eV/atom)

### Na8La2Zr2Si5SO24
Space group P1 (No. 1), 126 atoms in the conventional cell
Cell: a = 9.203 Å, b = 9.231 Å, c = 22.090 Å, α = 90.21 °, β = 90.31 °, γ = 119.63 °
Na: neighbours 5 to 10 O at 2.17–3.04 Å
La: neighbours 7 to 8 O at 2.26–3.37 Å
Zr: neighbours 6 to 7 O at 1.97–2.54 Å
Si: neighbours 4 O at 1.59–1.68 Å
S: neighbours 4 O at 1.45–1.51 Å
O: neighbours 0 to 1 Si at 1.59–1.68 Å, 0 to 3 Na at 2.17–3.04 Å, 0 to 2 La at 2.26–3.37 Å, 0 to 2 Zr at 1.97–2.54 Å, 0 to 1 S at 1.45–1.51 Å
Volume 543.7 Å³ per formula unit, formation energy −2.926 eV/atom

### Cs2V5O13
Space group I4mm (No. 107), 40 atoms in the conventional cell
Cell: a = 7.777 Å, c = 11.323 Å
Cs ×4 at 0.0000 0.5000 0.2493; neighbours 14 O at 3.12–3.92 Å
V ×8 at 0.7241 0.7241 0.4991; neighbours 4 O at 1.61–1.79 Å
V ×2 at 0.5000 0.5000 0.1533; neighbours 5 O at 1.60–1.95 Å
O ×8 at 0.0000 0.2713 0.0139; neighbours 2 V at 1.79 Å, 2 Cs at 3.20–3.48 Å
O ×8 at 0.2077 0.7923 0.3735; neighbours 1 V at 1.61 Å, 2 Cs at 3.12 Å
O ×8 at 0.6715 0.6715 0.1095; neighbours 2 V at 1.70–1.95 Å, 2 Cs at 3.29 Å
O ×2 at 0.5000 0.5000 0.2945; neighbours 1 V at 1.60 Å, 4 Cs at 3.92 Å
Volume 342.4 Å³ per formula unit, formation energy −2.444 eV/atom

### Na7Ga2Hf2Si3P3O24
Space group P1 (No. 1), 123 atoms in the conventional cell
Cell: a = 8.880 Å, b = 8.907 Å, c = 21.658 Å, α = 90.63 °, β = 90.27 °, γ = 119.70 °
Na: neighbours 6 to 8 O at 2.32–3.04 Å
Hf: neighbours 6 O at 1.98–2.17 Å
Ga: neighbours 6 O at 1.86–2.32 Å
Si: neighbours 4 O at 1.60–1.65 Å
P: neighbours 4 O at 1.51–1.55 Å
O: neighbours 0 to 1 P at 1.51–1.55 Å, 0 to 1 Hf at 1.98–2.17 Å, 0 to 3 Na at 2.32–3.04 Å, 0 to 1 Si at 1.60–1.65 Å, 0 to 1 Ga at 1.86–2.32 Å
Volume 495.9 Å³ per formula unit, formation energy −2.814 eV/atom